# M3NiN3, M = Ca, Sr and Ba, space group P6_3/m (No. 176) (computed, ±0.05 eV per atom)

| compound | a (Å) | c (Å) | volume per formula unit (Å³) | formation energy from the elements (eV per formula unit) |
| --- | --- | --- | --- | --- |
| Ca3NiN3 | 7.120 | 4.971 | 109.1 | -3.96 |
| Sr3NiN3 | 7.480 | 5.323 | 129.0 | -3.15 |
| Ba3NiN3 | 7.831 | 5.692 | 151.2 | -2.61 |


# Polymorphs of NiFe2N2 (±7 meV/atom)

a) R-3m, 55.4 Å³ per formula unit, relative energy 13 meV/atom; a = 3.322 Å, c = 17.391 Å
   Fe (0.667, 0.333, 0.054): 4 N at 1.92–2.02 Å
   Ni (0.333, 0.667, 0.167): 2 N at 1.82 Å
   N (0.333, 0.667, 0.271): 1 Ni at 1.82 Å, 4 Fe at 1.92–2.02 Å
b) I4/mmm, 47.9 Å³ per formula unit, relative energy 0 meV/atom; a = 2.865 Å, c = 11.672 Å
   Fe (0.500, 0.500, 0.659): 5 N at 2.03–2.13 Å
   Ni (0.000, 0.000, 0.500): 2 N at 1.85 Å
   N (0.000, 0.000, 0.659): 1 Ni at 1.85 Å, 5 Fe at 2.03–2.13 Å